## Relaxed crystal structures (calculated, ±0.05 eV per atom)

TiH8N2F5
Space group P2_1/c (No. 14), 64 atoms in the conventional cell
Cell: a = 7.681 Å, b = 6.352 Å, c = 13.065 Å, β = 123.96 °
Ti ×2 at 0.5000 0.5000 0.0000
Ti ×2 at 0.0000 0.5000 0.0000
H ×4 at 0.2386 0.9379 0.0665
H ×4 at 0.5182 0.1529 0.8395
H ×4 at 0.5506 0.9079 0.8892
H ×4 at 0.6118 0.9689 0.7883
H ×4 at 0.0170 0.9592 0.8477
H ×4 at 0.1134 0.8634 0.2665
H ×4 at 0.1065 0.0272 0.7590
H ×4 at 0.1186 0.1979 0.8604
N ×4 at 0.0320 0.0797 0.7996
N ×4 at 0.6118 0.0218 0.8627
F ×4 at 0.3816 0.3707 0.8346
F ×4 at 0.1906 0.5777 0.1677
F ×4 at 0.2346 0.0997 0.4829
F ×4 at 0.6298 0.2562 0.5828
F ×4 at 0.9869 0.2091 0.0529
Volume 132.2 Å³ per formula unit, formation energy -25.89 eV per formula unit

MoH4O5
Space group Pc (No. 7), 20 atoms in the conventional cell
Cell: a = 6.580 Å, b = 3.963 Å, c = 7.897 Å, β = 102.38 °
Mo ×2 at 0.0158 0.4553 0.2526
H ×2 at 0.4056 0.1325 0.9427
H ×2 at 0.6399 0.3433 0.1321
H ×2 at 0.5671 0.8637 0.0414
H ×2 at 0.3335 0.7217 0.1720
O ×2 at 0.0265 0.5049 0.9717
O ×2 at 0.4666 0.0359 0.0557
O ×2 at 0.0071 0.0246 0.2244
O ×2 at 0.2980 0.5801 0.2631
O ×2 at 0.7331 0.5429 0.1567
Volume 100.6 Å³ per formula unit, formation energy -13.90 eV per formula unit

Fe2AsP
Space group Pmc2_1 (No. 26), 8 atoms in the conventional cell
Cell: a = 3.173 Å, b = 5.902 Å, c = 5.289 Å
Fe ×2 at 0.5000 0.4561 0.4980
Fe ×2 at 0.0000 0.0575 0.4956
As ×2 at 0.5000 0.8211 0.3075
P ×2 at 0.0000 0.6762 0.6988
Volume 49.5 Å³ per formula unit, formation energy -1.39 eV per formula unit